Crystal structure (calculated, from a machine-learned potential, ±5 kJ/mol per atom)

LuNiP
Space group P6_3/mmc (No. 194), 12 atoms in the conventional cell
Cell: a = 3.854 Å, c = 14.769 Å
Lu ×2 at 0.0000 0.0000 0.0000; neighbours 6 P at 2.86 Å, 6 Ni at 2.95 Å, 8 Lu at 3.69–3.85 Å
Lu ×2 at 0.0000 0.0000 0.7500; neighbours 6 Ni at 2.83 Å, 6 P at 2.93 Å, 8 Lu at 3.69–3.85 Å
Ni ×4 at 0.6667 0.3333 0.8689; neighbours 3 P at 2.23 Å, 6 Lu at 2.83–2.95 Å
P ×4 at 0.6667 0.3333 0.3786; neighbours 3 Ni at 2.23 Å, 6 Lu at 2.86–2.93 Å
Volume 47.5 Å³ per formula unit, formation energy -370 kJ/mol

---

### LuNi4P2
Space group P4_2/mnm (No. 136), 14 atoms in the conventional cell
Cell: a = 7.014 Å, c = 3.568 Å
Lu ×2 at 0.5000 0.5000 0.0000; neighbours 6 P at 2.78–2.82 Å, 12 Ni at 3.01–3.14 Å, 2 Lu at 3.57 Å
Ni ×8 at 0.1653 0.5836 0.5000; neighbours 3 P at 2.28 Å, 6 Ni at 2.49–2.60 Å, 3 Lu at 3.01–3.14 Å
P ×4 at 0.7201 0.7201 0.5000; neighbours 6 Ni at 2.28 Å, 3 Lu at 2.78–2.82 Å
Volume 87.8 Å³ per formula unit, formation energy -596 kJ/mol